# Crystal structures (computed, ±5 kJ/mol per atom)

WMnIn2
Space group F-43m (No. 216), 16 atoms in the conventional cell
Cell: a = 6.550 Å
Mn ×4 at 0.0000 0.0000 0.0000; neighbours 10 In at 2.84–3.27 Å, 4 W at 2.84 Å
In ×4 at 0.5000 0.5000 0.5000; neighbours 4 W at 2.84 Å, 4 In at 2.84 Å, 6 Mn at 3.27 Å
In ×4 at 0.2500 0.7500 0.2500; neighbours 4 Mn at 2.84 Å, 4 In at 2.84 Å, 6 W at 3.27 Å
W ×4 at 0.2500 0.2500 0.2500; neighbours 10 In at 2.84–3.27 Å, 4 Mn at 2.84 Å
Volume 70.2 Å³ per formula unit, formation energy 227 kJ/mol
Same arrangement of atoms: Li2AuSn, Tc2ReAl, Li2AgSb, Ti2MnAl

BaSrPb6
Space group P3m1 (No. 156), 24 atoms in the conventional cell
Cell: a = 7.114 Å, c = 17.040 Å
Ba ×1 at 0.3333 0.6667 0.2531; neighbours 12 Pb at 3.57–3.61 Å, 3 Ba at 4.89 Å, 3 Sr at 4.95 Å
Ba ×1 at 0.3333 0.6667 0.7545; neighbours 12 Pb at 3.55–3.58 Å, 6 Sr at 4.88–4.93 Å
Ba ×1 at 0.0000 0.0000 0.4084; neighbours 12 Pb at 3.57–3.61 Å, 3 Ba at 4.89 Å
Sr ×1 at 0.6667 0.3333 0.5940; neighbours 12 Pb at 3.50–3.57 Å, 3 Ba at 4.93 Å
Sr ×1 at 0.6667 0.3333 0.9096; neighbours 12 Pb at 3.54–3.56 Å, 3 Ba at 4.88 Å
Sr ×1 at 0.0000 0.0000 0.0914; neighbours 12 Pb at 3.49–3.56 Å, 3 Ba at 4.95 Å
Pb ×3 at 0.9801 0.4901 0.4207; neighbours 6 Pb at 3.34–3.52 Å, 1 Sr at 3.53 Å, 3 Ba at 3.57–3.59 Å
Pb ×3 at 0.6552 0.8276 0.5797; neighbours 6 Pb at 3.42–3.52 Å, 2 Sr at 3.57 Å, 2 Ba at 3.58–3.61 Å
Pb ×3 at 0.6830 0.8415 0.9202; neighbours 6 Pb at 3.38–3.46 Å, 3 Sr at 3.51–3.56 Å, 1 Ba at 3.55 Å
Pb ×3 at 0.9955 0.4977 0.0799; neighbours 8 Pb at 3.42–3.61 Å, 3 Sr at 3.54–3.56 Å, 1 Ba at 3.61 Å
Pb ×3 at 0.3719 0.1859 0.2457; neighbours 6 Pb at 3.15–3.52 Å, 1 Sr at 3.49 Å, 3 Ba at 3.57–3.60 Å
Pb ×3 at 0.2958 0.1479 0.7499; neighbours 6 Pb at 3.16–3.52 Å, 2 Sr at 3.50–3.55 Å, 2 Ba at 3.57 Å
Volume 249.0 Å³ per formula unit, formation energy -358 kJ/mol

Mg3Cu2As3O12
Space group C2/c (No. 15), 80 atoms in the conventional cell
Cell: a = 11.886 Å, b = 12.817 Å, c = 6.686 Å, β = 112.95 °
Mg ×4 at 0.0000 0.7423 0.2500; neighbours 6 O at 2.09–2.13 Å
Mg ×8 at 0.7134 0.3426 0.1202; neighbours 6 O at 2.03–2.12 Å
Cu ×4 at 0.5000 0.5000 0.0000; neighbours 2 O at 1.87 Å
Cu ×4 at 0.0000 0.4977 0.2500; neighbours 4 O at 1.91–1.94 Å
As ×8 at 0.2673 0.6176 0.3765; neighbours 4 O at 1.67–1.69 Å
As ×4 at 0.0000 0.2885 0.2500; neighbours 4 O at 1.67–1.71 Å
O ×8 at 0.9634 0.2190 0.0221; neighbours 1 As at 1.67 Å, 2 Mg at 2.09 Å
O ×8 at 0.1155 0.6091 0.3148; neighbours 1 As at 1.69 Å, 1 Cu at 1.91 Å, 1 Mg at 2.13 Å
O ×8 at 0.6711 0.4979 0.1125; neighbours 1 As at 1.69 Å, 1 Cu at 1.87 Å, 1 Mg at 2.05 Å
O ×8 at 0.1622 0.8275 0.3793; neighbours 1 As at 1.67 Å, 2 Mg at 2.06–2.09 Å
O ×8 at 0.2848 0.6888 0.1812; neighbours 1 As at 1.67 Å, 2 Mg at 2.06–2.12 Å
O ×8 at 0.8931 0.3811 0.2346; neighbours 1 As at 1.71 Å, 1 Cu at 1.94 Å, 1 Mg at 2.03 Å
Volume 234.5 Å³ per formula unit, formation energy -3833 kJ/mol

Ni12Pt3Al
Space group P4/mmm (No. 123), 16 atoms in the conventional cell
Cell: a = 3.601 Å, c = 14.371 Å
Al ×1 at 0.0000 0.0000 0.0000; neighbours 12 Ni at 2.50–2.55 Å
Ni ×1 at 0.5000 0.5000 0.0000; neighbours 8 Ni at 2.50 Å, 4 Al at 2.55 Å
Ni ×2 at 0.5000 0.5000 0.2459; neighbours 4 Pt at 2.55 Å, 8 Ni at 2.55–2.57 Å
Ni ×1 at 0.5000 0.5000 0.5000; neighbours 4 Pt at 2.55 Å, 8 Ni at 2.56 Å
Ni ×4 at 0.5000 0.0000 0.1206; neighbours 8 Ni at 2.50–2.55 Å, 2 Al at 2.50 Å, 2 Pt at 2.57 Å
Ni ×4 at 0.5000 0.0000 0.3735; neighbours 8 Ni at 2.55–2.57 Å, 4 Pt at 2.55 Å
Pt ×2 at 0.0000 0.0000 0.2477; neighbours 12 Ni at 2.55–2.57 Å
Pt ×1 at 0.0000 0.0000 0.5000; neighbours 12 Ni at 2.55 Å
Volume 186.4 Å³ per formula unit, formation energy -281 kJ/mol
Same arrangement of atoms: Ni12Ga3Sn